## Crystal structures (computed, from a machine-learned potential, ±5 kJ/mol per atom)

LiBaPrTeO6
Space group F-43m (No. 216), 40 atoms in the conventional cell
Cell: a = 7.907 Å
Ba ×4 at 0.2500 0.7500 0.2500
Li ×4 at 0.0000 0.0000 0.0000
Pr ×4 at 0.2500 0.7500 0.7500
Te ×4 at 0.5000 0.5000 0.5000
O ×24 at 0.2592 0.5000 0.5000
Volume 123.6 Å³ per formula unit, formation energy -2442 kJ/mol
Same arrangement of atoms: BaCaEuFeO6, SrCaTbFeO6, SrNdFeHfO6, CaEuZrNbO6

---

YbCuZnP2
Space group P3m1 (No. 156), 5 atoms in the conventional cell
Cell: a = 3.932 Å, c = 6.458 Å
Yb ×1 at 0.3333 0.6667 0.9855
Zn ×1 at 0.0000 0.0000 0.3781
Cu ×1 at 0.6667 0.3333 0.6386
P ×1 at 0.6667 0.3333 0.2475
P ×1 at 0.0000 0.0000 0.7503
Volume 86.5 Å³ per formula unit, formation energy -364 kJ/mol
Same arrangement of atoms: SmCuZnAs2, LuCuZnAs2

---

Li2Al2Si3O12
Space group Fdd2 (No. 43), 152 atoms in the conventional cell
Cell: a = 16.711 Å, b = 18.432 Å, c = 6.590 Å
Li ×16 at 0.5347 0.3083 0.3779
Al ×16 at 0.7176 0.3447 0.3747
Si ×8 at 0.7500 0.2500 0.7522
Si ×16 at 0.6072 0.4717 0.3694
O ×16 at 0.7434 0.3220 0.6174
O ×16 at 0.6964 0.4379 0.3476
O ×16 at 0.6403 0.2898 0.2754
O ×16 at 0.5477 0.4095 0.4542
O ×16 at 0.5791 0.4972 0.1462
O ×16 at 0.7123 0.4550 0.8651
Volume 253.7 Å³ per formula unit, formation energy -4670 kJ/mol

---

Li4Cr3GaO8
Space group C2/m (No. 12), 32 atoms in the conventional cell
Cell: a = 10.101 Å, b = 5.793 Å, c = 5.015 Å, β = 109.32 °
Li ×4 at 0.7499 0.0000 0.4982
Li ×4 at 0.7500 0.7500 0.0000
Cr ×2 at 0.5000 0.0000 0.0000
Cr ×4 at 0.5000 0.2494 0.5000
Ga ×2 at 0.5000 0.5000 0.0000
O ×4 at 0.6127 0.5000 0.7427
O ×4 at 0.6132 0.0000 0.7420
O ×8 at 0.6129 0.7496 0.2416
Volume 138.5 Å³ per formula unit, formation energy -3689 kJ/mol